Crystal structures (calculated, machine-learned potential, ±3 kJ/mol per atom)

### La2I6O19
Space group Pc (No. 7), 54 atoms in the conventional cell
Cell: a = 7.339 Å, b = 11.115 Å, c = 12.687 Å, β = 122.97 °
La ×2 at 0.8985 0.0039 0.0775; neighbours 9 O at 2.50–2.66 Å
La ×2 at 0.5057 0.5210 0.6799; neighbours 9 O at 2.47–2.74 Å
I ×2 at 0.9020 0.3541 0.0805; neighbours 3 O at 1.80–1.81 Å
I ×2 at 0.6629 0.1705 0.7552; neighbours 3 O at 1.80 Å
I ×2 at 0.4438 0.8297 0.7889; neighbours 4 O at 1.80–2.44 Å
I ×2 at 0.2475 0.9615 0.4444; neighbours 3 O at 1.81 Å
I ×2 at 0.2333 0.6469 0.3186; neighbours 3 O at 1.80 Å
I ×2 at 0.9769 0.3060 0.4479; neighbours 3 O at 1.80–1.83 Å
O ×2 at 0.8879 0.2158 0.1493; neighbours 1 I at 1.80 Å, 1 La at 2.54 Å
O ×2 at 0.1919 0.3816 0.1808; neighbours 1 I at 1.81 Å, 1 La at 2.55 Å
O ×2 at 0.8208 0.4539 0.1602; neighbours 1 I at 1.81 Å, 1 La at 2.47 Å
O ×2 at 0.8250 0.1684 0.9243; neighbours 1 I at 1.80 Å, 1 La at 2.50 Å
O ×2 at 0.7018 0.3262 0.7339; neighbours 1 I at 1.80 Å, 1 La at 2.48 Å
O ×2 at 0.8765 0.1128 0.7393; neighbours 1 I at 1.80 Å, 1 La at 2.51 Å
O ×2 at 0.6223 0.9585 0.8432; neighbours 1 I at 1.80 Å, 1 La at 2.58 Å
O ×2 at 0.6020 0.7344 0.7505; neighbours 1 I at 1.82 Å, 1 La at 2.50 Å
O ×2 at 0.2457 0.8768 0.6311; neighbours 1 I at 1.80 Å, 1 La at 2.61 Å
O ×2 at 0.1939 0.0386 0.3041; neighbours 2 I at 1.81–2.44 Å, 1 La at 2.52 Å
O ×2 at 0.5252 0.0123 0.5439; neighbours 1 I at 1.81 Å, 1 La at 2.54 Å
O ×2 at 0.1176 0.0713 0.4885; neighbours 1 I at 1.81 Å, 1 La at 2.56 Å
O ×2 at 0.4678 0.5613 0.3507; neighbours 1 I at 1.81 Å, 1 La at 2.50 Å
O ×2 at 0.3426 0.7947 0.3295; neighbours 1 I at 1.80 Å
O ×2 at 0.2716 0.6305 0.4709; neighbours 1 I at 1.80 Å, 1 La at 2.55 Å
O ×2 at 0.8422 0.4500 0.4106; neighbours 1 I at 1.80 Å, 1 La at 2.63 Å
O ×2 at 0.8610 0.2299 0.5242; neighbours 1 I at 1.81 Å, 1 La at 2.66 Å
O ×2 at 0.2312 0.3523 0.5898; neighbours 1 I at 1.83 Å, 1 La at 2.53 Å
O ×2 at 0.4783 0.3847 0.4917; neighbours 1 La at 2.74 Å
Volume 434.2 Å³ per formula unit, formation energy -2552 kJ/mol

---

### LaI3O9
Space group P1 (No. 1), 26 atoms in the conventional cell
Cell: a = 7.111 Å, b = 7.250 Å, c = 7.610 Å, α = 89.40 °, β = 80.37 °, γ = 82.38 °
La ×1 at 0.3732 0.4019 0.9927; neighbours 11 O at 2.46–3.35 Å
La ×1 at 0.0259 0.6029 0.5174; neighbours 11 O at 2.44–3.22 Å
I ×1 at 0.9329 0.0695 0.2051; neighbours 3 O at 1.80 Å
I ×1 at 0.0194 0.1157 0.7031; neighbours 2 O at 1.84 Å
I ×1 at 0.4315 0.9055 0.2177; neighbours 3 O at 1.81–2.41 Å
I ×1 at 0.5370 0.9080 0.6801; neighbours 3 O at 1.80–1.82 Å
I ×1 at 0.5471 0.4312 0.4631; neighbours 4 O at 1.81–2.37 Å
I ×1 at 0.8584 0.5696 0.0315; neighbours 4 O at 1.82–2.34 Å
O ×1 at 0.0395 0.5292 0.1810; neighbours 1 I at 1.85 Å, 2 La at 2.60 Å
O ×1 at 0.0484 0.4956 0.8441; neighbours 1 I at 1.82 Å, 2 La at 2.62–2.74 Å
O ×1 at 0.7436 0.3648 0.1031; neighbours 1 I at 1.82 Å, 1 La at 2.87 Å
O ×1 at 0.6652 0.5352 0.8164; neighbours 1 O at 1.46 Å, 1 I at 2.34 Å, 2 La at 2.57–3.22 Å
O ×1 at 0.3693 0.5123 0.3146; neighbours 1 I at 1.87 Å, 2 La at 2.58–2.67 Å
O ×1 at 0.3645 0.5051 0.6532; neighbours 1 I at 1.81 Å, 2 La at 2.69–2.78 Å
O ×1 at 0.6762 0.6330 0.4187; neighbours 1 I at 1.83 Å, 1 La at 2.70 Å
O ×1 at 0.7594 0.4044 0.6739; neighbours 1 O at 1.46 Å, 1 I at 2.37 Å, 2 La at 2.65–3.35 Å
O ×1 at 0.4238 0.7774 0.0113; neighbours 1 I at 1.84 Å, 1 La at 2.80 Å
O ×1 at 0.0950 0.2424 0.4976; neighbours 1 I at 1.84 Å, 1 La at 2.60 Å
O ×1 at 0.8924 0.9441 0.0156; neighbours 1 I at 1.80 Å
O ×1 at 0.1520 0.1499 0.0967; neighbours 1 I at 1.80 Å, 1 La at 2.60 Å
O ×1 at 0.7925 0.8644 0.6920; neighbours 1 I at 1.82 Å, 1 La at 2.57 Å
O ×1 at 0.5648 0.0160 0.4618; neighbours 2 I at 1.82–2.41 Å
O ×1 at 0.5158 0.1224 0.1441; neighbours 1 I at 1.81 Å, 1 La at 2.50 Å
O ×1 at 0.4650 0.1303 0.7909; neighbours 1 I at 1.80 Å, 1 La at 2.46 Å
O ×1 at 0.0344 0.8762 0.3271; neighbours 1 I at 1.81 Å, 1 La at 2.44 Å
O ×1 at 0.1728 0.8931 0.6470; neighbours 1 I at 1.84 Å, 1 La at 2.73 Å
Volume 191.7 Å³ per formula unit, formation energy -1178 kJ/mol

---

### La3I13O39
Space group P1 (No. 1), 110 atoms in the conventional cell
Cell: a = 12.941 Å, b = 13.491 Å, c = 13.509 Å, α = 111.05 °, β = 108.84 °, γ = 107.13 °
La: neighbours 9 O at 2.40–2.85 Å
I: neighbours 3 to 6 O at 1.76–2.44 Å
O: neighbours 1 to 2 I at 1.76–2.44 Å, 0 to 1 La at 2.40–2.85 Å
Volume 922.2 Å³ per formula unit, formation energy -4067 kJ/mol

---

### La7I3O18
Space group P1 (No. 1), 56 atoms in the conventional cell
Cell: a = 3.912 Å, b = 15.323 Å, c = 16.685 Å, α = 63.68 °, β = 87.11 °, γ = 88.42 °
La ×1 at 0.9164 0.8994 0.2777; neighbours 7 O at 2.37–2.62 Å
La ×1 at 0.7710 0.9124 0.9485; neighbours 11 O at 2.41–3.19 Å
La ×1 at 0.8010 0.2785 0.7998; neighbours 11 O at 2.40–3.24 Å
La ×1 at 0.0955 0.1045 0.7249; neighbours 7 O at 2.35–2.63 Å
La ×1 at 0.2361 0.0914 0.0567; neighbours 10 O at 2.47–3.10 Å
La ×1 at 0.2048 0.7354 0.1890; neighbours 11 O at 2.36–3.12 Å
La ×1 at 0.6908 0.4453 0.1957; neighbours 8 O at 2.28–3.24 Å
La ×1 at 0.5627 0.3212 0.5688; neighbours 6 O at 2.33–2.74 Å, 1 I at 3.23 Å
La ×1 at 0.6431 0.1633 0.2214; neighbours 8 O at 2.33–3.34 Å
La ×1 at 0.3251 0.5532 0.8061; neighbours 8 O at 2.29–3.34 Å
La ×1 at 0.4485 0.6822 0.4254; neighbours 6 O at 2.34–2.72 Å, 1 I at 3.23 Å
La ×1 at 0.3471 0.8401 0.7833; neighbours 8 O at 2.30–3.23 Å
La ×1 at 0.8668 0.7556 0.5842; neighbours 7 O at 2.45–2.63 Å
La ×1 at 0.1418 0.2440 0.4162; neighbours 7 O at 2.43–2.61 Å
I ×1 at 0.8614 0.4921 0.3831; neighbours 2 O at 2.09–2.27 Å, 1 La at 3.23 Å
I ×1 at 0.7548 0.0052 0.5797; neighbours 3 O at 1.92–2.14 Å, 1 I at 3.19 Å
I ×1 at 0.0078 0.3396 0.0236; neighbours 4 O at 1.81–2.13 Å
I ×1 at 0.1631 0.5125 0.6136; neighbours 2 O at 2.10–2.23 Å, 1 La at 3.23 Å
I ×1 at 0.2425 0.9940 0.4252; neighbours 3 O at 1.92–2.16 Å, 1 I at 3.19 Å
I ×1 at 0.9861 0.6587 0.9756; neighbours 4 O at 1.80–2.15 Å
O ×1 at 0.6437 0.3444 0.4123; neighbours 1 I at 2.27 Å, 4 La at 2.43–3.24 Å
O ×1 at 0.6354 0.1389 0.4898; neighbours 1 I at 1.99 Å, 2 La at 2.48 Å
O ×1 at 0.7068 0.3491 0.1081; neighbours 1 I at 1.84 Å, 2 La at 2.49–2.64 Å
O ×1 at 0.3725 0.6582 0.5826; neighbours 1 I at 2.23 Å, 4 La at 2.45–3.34 Å
O ×1 at 0.3722 0.8614 0.5134; neighbours 1 I at 1.98 Å, 2 La at 2.48 Å
O ×1 at 0.2837 0.6513 0.8888; neighbours 1 I at 1.85 Å, 2 La at 2.45–2.65 Å
O ×1 at 0.6326 0.6687 0.1137; neighbours 2 O at 1.44–1.46 Å, 3 La at 2.50–3.08 Å
O ×1 at 0.5593 0.2024 0.7176; neighbours 4 La at 2.34–2.52 Å
O ×1 at 0.7147 0.0537 0.1583; neighbours 4 La at 2.35–2.49 Å
O ×1 at 0.3625 0.3209 0.8878; neighbours 2 O at 1.46 Å, 3 La at 2.46–3.20 Å
O ×1 at 0.4476 0.8059 0.2760; neighbours 4 La at 2.37–2.50 Å
O ×1 at 0.2691 0.9515 0.8476; neighbours 4 La at 2.39–2.53 Å
O ×1 at 0.7148 0.7656 0.0998; neighbours 1 O at 1.44 Å, 3 La at 2.36–2.53 Å
O ×1 at 0.8174 0.0996 0.8696; neighbours 1 O at 1.49 Å, 3 La at 2.46–2.58 Å
O ×1 at 0.7898 0.0646 0.9682; neighbours 1 O at 1.49 Å, 4 La at 2.50–3.24 Å
O ×1 at 0.2900 0.2250 0.8944; neighbours 1 O at 1.46 Å, 3 La at 2.41–2.57 Å
O ×1 at 0.0305 0.9158 0.1230; neighbours 1 O at 1.48 Å, 4 La at 2.50–3.15 Å
O ×1 at 0.2460 0.9018 0.0541; neighbours 1 O at 1.48 Å, 4 La at 2.55–2.92 Å
O ×1 at 0.7224 0.6070 0.2058; neighbours 1 O at 1.46 Å, 3 La at 2.56–2.72 Å
O ×1 at 0.5979 0.0217 0.6833; neighbours 1 I at 1.92 Å, 3 La at 2.54–2.71 Å
O ×1 at 0.7924 0.2504 0.0005; neighbours 1 I at 1.81 Å, 4 La at 2.78–3.34 Å
O ×1 at 0.2921 0.3902 0.7954; neighbours 1 O at 1.47 Å, 3 La at 2.57–2.59 Å
O ×1 at 0.4112 0.9793 0.3220; neighbours 1 I at 1.92 Å, 3 La at 2.54–2.72 Å
O ×1 at 0.2194 0.7446 0.9983; neighbours 1 I at 1.80 Å, 4 La at 2.90–3.23 Å
O ×1 at 0.0119 0.6338 0.3511; neighbours 1 I at 2.09 Å, 3 La at 2.47–2.72 Å
O ×1 at 0.8685 0.8590 0.6745; neighbours 1 I at 2.14 Å, 3 La at 2.59–2.63 Å
O ×1 at 0.8329 0.6313 0.7408; neighbours 3 La at 2.29–2.46 Å
O ×1 at 1.0000 0.3714 0.6439; neighbours 1 I at 2.10 Å, 3 La at 2.44–2.74 Å
O ×1 at 0.1230 0.1400 0.3282; neighbours 1 I at 2.16 Å, 3 La at 2.56–2.61 Å
O ×1 at 0.1815 0.3640 0.2571; neighbours 3 La at 2.28–2.47 Å
O ×1 at 0.9238 0.7704 0.4268; neighbours 4 La at 2.34–2.53 Å
O ×1 at 0.8169 0.7941 0.8709; neighbours 1 I at 2.15 Å, 3 La at 2.30–2.65 Å
O ×1 at 0.8322 0.4494 0.9232; neighbours 1 I at 1.91 Å, 2 La at 2.66–2.78 Å
O ×1 at 0.0860 0.2317 0.5714; neighbours 4 La at 2.33–2.51 Å
O ×1 at 0.1770 0.2081 0.1299; neighbours 1 I at 2.13 Å, 3 La at 2.33–2.57 Å
O ×1 at 0.1560 0.5460 0.0733; neighbours 1 I at 1.91 Å, 2 La at 2.62–2.90 Å
Volume 447.7 Å³ per formula unit, formation energy -6314 kJ/mol